# Relaxed crystal structures (computed, ±0.05 eV/atom)

### LuOF
Space group P2_1/c (No. 14), 12 atoms in the conventional cell
Cell: a = 5.458 Å, b = 5.376 Å, c = 5.481 Å, β = 99.93 °
Lu ×4 at 0.6942 0.4740 0.7870; neighbours 4 O at 2.17–2.23 Å, 3 F at 2.24–2.35 Å
O ×4 at 0.4606 0.2473 0.9897; neighbours 4 Lu at 2.17–2.23 Å
F ×4 at 0.9459 0.1836 0.6459; neighbours 3 Lu at 2.24–2.35 Å
Volume 39.6 Å³ per formula unit, formation energy -4.213 eV/atom

---

### Mg6FeSn
Space group Amm2 (No. 38), 16 atoms in the conventional cell
Cell: a = 4.946 Å, b = 6.186 Å, c = 10.742 Å
Mg ×4 at 0.5000 0.2480 0.4162; neighbours 8 Mg at 3.05–3.12 Å, 2 Fe at 3.08–3.12 Å, 2 Sn at 3.09–3.11 Å
Mg ×4 at 0.0000 0.7621 0.0850; neighbours 8 Mg at 2.94–3.24 Å, 2 Fe at 3.01 Å, 2 Sn at 3.09 Å
Mg ×2 at 0.0000 0.0000 0.3268; neighbours 10 Mg at 2.99–3.21 Å, 2 Fe at 3.01 Å
Mg ×2 at 0.0000 0.5000 0.3354; neighbours 10 Mg at 3.05–3.14 Å, 2 Sn at 3.06 Å
Fe ×2 at 0.5000 0.0000 0.1678; neighbours 10 Mg at 3.01–3.12 Å, 2 Sn at 3.09 Å
Sn ×2 at 0.5000 0.5000 0.1679; neighbours 10 Mg at 3.06–3.11 Å, 2 Fe at 3.09 Å
Volume 164.3 Å³ per formula unit, formation energy 0.084 eV/atom

---

### Ag8SnS6
Space group Pna2_1 (No. 33), 60 atoms in the conventional cell
Cell: a = 15.231 Å, b = 7.485 Å, c = 10.621 Å
Ag ×4 at 0.9802 0.5201 0.1050; neighbours 3 S at 2.49–2.60 Å
Ag ×4 at 0.2567 0.3454 0.9176; neighbours 4 S at 2.42–3.25 Å
Ag ×4 at 0.6264 0.2380 0.3789; neighbours 4 S at 2.50–3.09 Å
Ag ×4 at 0.7247 0.8758 0.1844; neighbours 4 S at 2.55–2.74 Å
Ag ×4 at 0.5928 0.5866 0.2068; neighbours 3 S at 2.49–2.75 Å
Ag ×4 at 0.5561 0.2297 0.8340; neighbours 4 S at 2.59–2.65 Å
Ag ×4 at 0.7224 0.0114 0.5857; neighbours 4 S at 2.52–3.18 Å
Ag ×4 at 0.5674 0.5669 0.5100; neighbours 4 S at 2.56–2.91 Å
Sn ×4 at 0.6261 0.7285 0.8479; neighbours 4 S at 2.36–2.39 Å
S ×4 at 0.8773 0.7781 0.1122; neighbours 6 Ag at 2.49–2.59 Å
S ×4 at 0.6134 0.8262 0.3662; neighbours 7 Ag at 2.42–3.18 Å
S ×4 at 0.7519 0.7305 0.7176; neighbours 1 Sn at 2.36 Å, 4 Ag at 2.52–3.24 Å
S ×4 at 0.6276 0.9846 0.9816; neighbours 1 Sn at 2.39 Å, 4 Ag at 2.44–2.74 Å
S ×4 at 0.9990 0.7711 0.7183; neighbours 1 Sn at 2.38 Å, 4 Ag at 2.51–2.75 Å
S ×4 at 0.8783 0.9769 0.4838; neighbours 1 Sn at 2.37 Å, 5 Ag at 2.54–3.25 Å
Volume 302.7 Å³ per formula unit, formation energy -0.213 eV/atom

---

### Er2S3
Space group Pnma (No. 62), 20 atoms in the conventional cell
Cell: a = 10.493 Å, b = 3.813 Å, c = 10.353 Å
Er ×4 at 0.9899 0.2500 0.1872; neighbours 7 S at 2.71–2.76 Å
Er ×4 at 0.1919 0.7500 0.4960; neighbours 8 S at 2.78–3.30 Å
S ×4 at 0.0463 0.2500 0.6266; neighbours 5 Er at 2.74–2.80 Å
S ×4 at 0.1189 0.7500 0.0549; neighbours 5 Er at 2.71–2.82 Å
S ×4 at 0.2267 0.2500 0.3041; neighbours 5 Er at 2.76–3.30 Å
Volume 103.5 Å³ per formula unit, formation energy -2.396 eV/atom

---

# Relaxed crystal structures (±1.2 kcal/mol per atom)

RbNaCd3O4
Space group Cm (No. 8), 18 atoms in the conventional cell
Cell: a = 12.813 Å, b = 3.648 Å, c = 9.048 Å, β = 134.51 °
Rb ×2; neighbours 8 O at 3.03–3.23 Å
Na ×2; neighbours 4 O at 2.23–2.39 Å
Cd ×2; neighbours 4 O at 2.17–2.20 Å
Cd ×2; neighbours 4 O at 2.09–2.27 Å
Cd ×2; neighbours 4 O at 2.13–2.35 Å
O ×2; neighbours 3 Cd at 2.17–2.27 Å, 1 Na at 2.23 Å, 2 Rb at 3.13 Å
O ×2; neighbours 4 Cd at 2.17–2.35 Å, 2 Rb at 3.23 Å
O ×2; neighbours 2 Cd at 2.09–2.18 Å, 2 Na at 2.25 Å, 2 Rb at 3.03 Å
O ×2; neighbours 3 Cd at 2.13–2.20 Å, 1 Na at 2.39 Å, 2 Rb at 3.15 Å
Volume 150.8 Å³ per formula unit, formation energy -279 kcal/mol

---

Ag6CrSiO8
Space group I4_1/amd (No. 141), 64 atoms in the conventional cell
Cell: a = 7.002 Å, c = 17.905 Å
Cr ×4; neighbours 4 O at 1.65 Å
Si ×4; neighbours 4 O at 1.64 Å
Ag ×16; neighbours 4 O at 2.18–2.47 Å
Ag ×8; neighbours 4 O at 2.39–2.42 Å
O ×16; neighbours 1 Si at 1.64 Å, 3 Ag at 2.18–2.42 Å
O ×16; neighbours 1 Cr at 1.65 Å, 3 Ag at 2.39–2.47 Å
Volume 219.5 Å³ per formula unit, formation energy -409 kcal/mol
Same arrangement of atoms: Ag6GeSO8, Ag6SiSO8

---

Li10PbSi2O10
Space group C2/m (No. 12), 92 atoms in the conventional cell
Cell: a = 29.620 Å, b = 6.018 Å, c = 5.092 Å, β = 99.44 °
Li ×8; neighbours 4 O at 1.85–2.03 Å
Li ×8; neighbours 4 O at 1.83–1.97 Å
Li ×4; neighbours 4 O at 1.89–2.01 Å
Li ×8; neighbours 4 O at 1.98–2.08 Å
Li ×4; neighbours 4 O at 1.88–2.43 Å
Li ×4; neighbours 5 O at 2.01–2.30 Å
Li ×4; neighbours 4 O at 1.96–2.00 Å
Si ×4; neighbours 4 O at 1.62–1.64 Å
Si ×4; neighbours 4 O at 1.62–1.65 Å
Pb ×4; neighbours 3 O at 2.18–2.26 Å
O ×4; neighbours 1 Si at 1.63 Å, 4 Li at 1.96–2.00 Å
O ×8; neighbours 1 Si at 1.65 Å, 4 Li at 1.85–2.21 Å
O ×4; neighbours 1 Si at 1.63 Å, 4 Li at 1.88–2.01 Å
O ×4; neighbours 1 Si at 1.64 Å, 4 Li at 2.01 Å
O ×4; neighbours 4 Li at 1.99–2.08 Å, 2 Pb at 2.26 Å
O ×4; neighbours 1 Si at 1.62 Å, 4 Li at 1.83–2.43 Å
O ×8; neighbours 1 Si at 1.62 Å, 4 Li at 1.88–2.30 Å
O ×4; neighbours 5 Li at 1.91–1.99 Å, 1 Pb at 2.18 Å
Volume 223.8 Å³ per formula unit, formation energy -1303 kcal/mol

---

H4NI
Space group Imm2 (No. 44), 12 atoms in the conventional cell
Cell: a = 5.215 Å, b = 7.170 Å, c = 4.979 Å
H ×4; neighbours 1 N at 1.03 Å
H ×4; neighbours 1 N at 1.02 Å
I ×2
N ×2; neighbours 4 H at 1.02 Å
Volume 93.1 Å³ per formula unit, formation energy -62 kcal/mol

---

Ni6OF11
Space group Cm (No. 8), 36 atoms in the conventional cell
Cell: a = 8.930 Å, b = 6.576 Å, c = 7.187 Å, β = 111.56 °
Ni ×2; neighbours 6 F at 1.97–2.00 Å
Ni ×2; neighbours 1 O at 1.93 Å, 5 F at 1.99–2.04 Å
Ni ×2; neighbours 1 O at 1.93 Å, 5 F at 1.99–2.03 Å
Ni ×2; neighbours 6 F at 1.98–2.00 Å
Ni ×2; neighbours 1 O at 1.90 Å, 5 F at 2.01–2.02 Å
Ni ×2; neighbours 6 F at 1.99–2.01 Å
O ×2; neighbours 3 Ni at 1.90–1.93 Å
F ×4; neighbours 3 Ni at 2.00 Å
F ×4; neighbours 3 Ni at 2.00 Å
F ×2; neighbours 3 Ni at 1.99–2.03 Å
F ×2; neighbours 3 Ni at 2.01–2.04 Å
F ×2; neighbours 3 Ni at 1.97–2.00 Å
F ×2; neighbours 3 Ni at 1.98–2.00 Å
F ×2; neighbours 3 Ni at 1.97–2.00 Å
F ×4; neighbours 3 Ni at 1.99 Å
Volume 196.3 Å³ per formula unit, formation energy -876 kcal/mol

---

MgMn6O7F5
Space group P1 (No. 1), 19 atoms in the conventional cell
Cell: a = 5.084 Å, b = 5.590 Å, c = 7.716 Å, α = 85.76 °, β = 83.58 °, γ = 80.79 °
Mg ×1; neighbours 3 F at 1.96–2.02 Å, 3 O at 1.96–2.09 Å
Mn ×1; neighbours 4 O at 1.87–2.02 Å, 2 F at 2.13–2.20 Å
Mn ×1; neighbours 4 O at 1.84–2.13 Å, 1 F at 2.07 Å
Mn ×1; neighbours 3 O at 1.86–1.89 Å, 3 F at 2.02–2.45 Å
Mn ×1; neighbours 4 O at 1.89–2.08 Å, 2 F at 1.98–2.25 Å
Mn ×1; neighbours 3 O at 2.04–2.08 Å, 3 F at 2.21–2.58 Å
Mn ×1; neighbours 3 O at 1.83–1.92 Å, 3 F at 2.05–2.50 Å
O ×1; neighbours 4 Mn at 1.88–2.13 Å
O ×1; neighbours 3 Mn at 1.83–2.08 Å
O ×1; neighbours 3 Mn at 1.92–2.08 Å, 1 Mg at 1.96 Å
O ×1; neighbours 3 Mn at 1.87–1.94 Å
O ×1; neighbours 2 Mn at 1.84–1.86 Å, 1 Mg at 1.98 Å
O ×1; neighbours 3 Mn at 1.89–2.04 Å, 1 Mg at 2.09 Å
O ×1; neighbours 3 Mn at 1.89–1.93 Å
F ×1; neighbours 1 Mg at 1.96 Å, 3 Mn at 2.13–2.50 Å
F ×1; neighbours 3 Mn at 1.98–2.58 Å
F ×1; neighbours 1 Mg at 1.99 Å, 2 Mn at 2.06–2.20 Å
F ×1; neighbours 3 Mn at 2.07–2.25 Å
F ×1; neighbours 1 Mg at 2.02 Å, 3 Mn at 2.05–2.52 Å
Volume 214.7 Å³ per formula unit, formation energy -1037 kcal/mol

---

K18Na46Tl31
Space group P-6m2 (No. 187), 95 atoms in the conventional cell
Cell: a = 11.022 Å, c = 29.697 Å
K ×6; neighbours 4 Tl at 3.90–3.92 Å, 8 Na at 3.92–4.06 Å, 4 K at 4.32–4.37 Å
K ×6; neighbours 8 Na at 3.89–4.03 Å, 4 Tl at 3.89–4.00 Å, 4 K at 4.37 Å
K ×3; neighbours 4 Tl at 3.89–3.95 Å, 10 Na at 3.97–4.09 Å, 2 K at 4.06 Å
K ×3; neighbours 5 Tl at 3.88–4.00 Å, 10 Na at 3.97–4.05 Å, 2 K at 4.10 Å
Na ×6; neighbours 4 Tl at 3.16–3.22 Å, 4 Na at 3.41–3.56 Å, 4 K at 4.00–4.05 Å
Na ×6; neighbours 4 Tl at 3.14–3.19 Å, 4 Na at 3.40–3.49 Å, 4 K at 4.03–4.04 Å
Na ×2; neighbours 4 Tl at 3.26–3.34 Å, 6 Na at 3.40–3.89 Å, 3 K at 3.92 Å
Na ×2; neighbours 4 Tl at 3.17–3.34 Å, 6 Na at 3.34–3.90 Å, 3 K at 3.91 Å
Na ×6; neighbours 5 Tl at 3.25–3.52 Å, 5 Na at 3.38–3.80 Å, 3 K at 3.97–4.06 Å
Na ×6; neighbours 4 Tl at 3.19–3.63 Å, 5 Na at 3.43–3.75 Å, 3 K at 3.97–4.03 Å
Na ×6; neighbours 4 Tl at 3.22 Å, 4 Na at 3.34–3.46 Å, 4 K at 3.98 Å
Na ×6; neighbours 4 Tl at 3.21–3.37 Å, 6 Na at 3.41–3.90 Å, 3 K at 3.89–4.09 Å
Na ×6; neighbours 4 Tl at 3.27–3.35 Å, 6 Na at 3.40–3.89 Å, 3 K at 3.94–4.05 Å
Tl ×2; neighbours 6 Na at 3.20–3.35 Å, 3 Tl at 3.24 Å, 3 K at 3.95 Å
Tl ×2; neighbours 6 Na at 3.19–3.35 Å, 3 Tl at 3.27 Å, 3 K at 3.88 Å
Tl ×3; neighbours 6 Na at 3.16–3.50 Å, 4 Tl at 3.18–3.24 Å, 2 K at 3.89 Å
Tl ×3; neighbours 6 Na at 3.14–3.40 Å, 4 Tl at 3.21 Å, 2 K at 3.90 Å
Tl ×6; neighbours 6 Na at 3.18–3.34 Å, 3 Tl at 3.25–3.27 Å, 3 K at 3.90–4.00 Å
Tl ×6; neighbours 6 Na at 3.22–3.37 Å, 3 Tl at 3.24–3.27 Å, 3 K at 3.89–3.92 Å
Tl ×2; neighbours 3 Tl at 3.18 Å, 6 Na at 3.20–3.63 Å, 3 K at 3.95 Å
Tl ×2; neighbours 6 Na at 3.19–3.52 Å, 3 Tl at 3.21 Å, 3 K at 3.92 Å
Tl ×2; neighbours 1 Tl at 3.01 Å, 7 Na at 3.25–3.27 Å
Tl ×2; neighbours 7 Na at 3.17–3.21 Å
Tl ×1; neighbours 2 Tl at 3.01 Å, 6 Na at 3.41 Å, 3 K at 4.00 Å
Volume 3124.1 Å³ per formula unit, formation energy -299 kcal/mol

---

CrV3P6O24
Space group R3 (No. 146), 102 atoms in the conventional cell
Cell: a = 8.254 Å, c = 21.257 Å
V ×3; neighbours 6 O at 1.81–1.90 Å
V ×3; neighbours 6 O at 1.82–1.85 Å
V ×3; neighbours 6 O at 1.78–1.93 Å
Cr ×3; neighbours 6 O at 1.94 Å
P ×9; neighbours 4 O at 1.49–1.57 Å
P ×9; neighbours 4 O at 1.49–1.56 Å
O ×9; neighbours 1 P at 1.53 Å, 1 V at 1.85 Å
O ×9; neighbours 1 P at 1.57 Å, 1 V at 1.81 Å
O ×9; neighbours 1 P at 1.55 Å, 1 V at 1.82 Å
O ×9; neighbours 1 P at 1.49 Å, 1 Cr at 1.94 Å
O ×9; neighbours 1 P at 1.53 Å, 1 V at 1.90 Å
O ×9; neighbours 1 P at 1.49 Å, 1 Cr at 1.95 Å
O ×9; neighbours 1 P at 1.56 Å, 1 V at 1.78 Å
O ×9; neighbours 1 P at 1.51 Å, 1 V at 1.93 Å
Volume 418.1 Å³ per formula unit, formation energy -1836 kcal/mol
Same arrangement of atoms: FeV3P6O24, CrNb3P6O24, CoV3P6O24, CuSb3P6O24